## Relaxed crystal structure (calculated, machine-learned potential, ±1.2 kcal/mol per atom)

Nd2Rh3Al9
Space group Cmcm (No. 63), 56 atoms in the conventional cell
Cell: a = 13.002 Å, b = 7.616 Å, c = 9.532 Å
Nd ×8 at 0.1621 0.8334 0.2500; neighbours 11 Al at 3.06–3.15 Å, 6 Rh at 3.43–3.48 Å, 3 Nd at 4.22–4.44 Å
Al ×4 at 0.0000 0.1302 0.2500; neighbours 2 Rh at 2.58 Å, 6 Al at 2.75 Å, 2 Nd at 3.09 Å
Al ×16 at 0.8334 0.1689 0.0731; neighbours 3 Rh at 2.57–2.62 Å, 5 Al at 2.75–2.93 Å, 3 Nd at 3.06–3.08 Å
Al ×8 at 0.0000 0.3340 0.5469; neighbours 3 Rh at 2.58 Å, 5 Al at 2.68–2.90 Å, 2 Nd at 3.13 Å
Al ×8 at 0.8958 0.4441 0.2500; neighbours 2 Rh at 2.57 Å, 6 Al at 2.71–2.90 Å, 2 Nd at 3.06–3.15 Å
Rh ×8 at 0.1709 0.5000 0.0000; neighbours 8 Al at 2.57–2.62 Å, 4 Nd at 3.46–3.48 Å
Rh ×4 at 0.5000 0.5000 0.0000; neighbours 8 Al at 2.58–2.61 Å, 4 Nd at 3.43 Å
Volume 236.0 Å³ per formula unit, formation energy -275 kcal/mol